## Crystal structures (computed, ±0.03 eV per atom)

CoNi2Mn3P6O24
Space group P1 (No. 1), 36 atoms in the conventional cell
Cell: a = 8.201 Å, b = 8.282 Å, c = 8.322 Å, α = 60.54 °, β = 61.30 °, γ = 61.18 °
Mn ×1 at 0.1422 0.1425 0.1396; neighbours 6 O at 1.81–1.92 Å
Mn ×1 at 0.3577 0.3585 0.3595; neighbours 6 O at 1.82–1.93 Å
Mn ×1 at 0.6383 0.6442 0.6412; neighbours 6 O at 1.87–2.14 Å
Co ×1 at 0.8561 0.8562 0.8588; neighbours 6 O at 1.88–2.07 Å
Ni ×1 at 0.9999 0.9984 0.9993; neighbours 6 O at 2.05–2.15 Å
Ni ×1 at 0.5021 0.4980 0.4994; neighbours 6 O at 2.03–2.13 Å
P ×1 at 0.4513 0.7510 0.0493; neighbours 4 O at 1.48–1.56 Å
P ×1 at 0.7515 0.0442 0.4552; neighbours 4 O at 1.50–1.56 Å
P ×1 at 0.0439 0.4561 0.7486; neighbours 4 O at 1.50–1.56 Å
P ×1 at 0.9610 0.5370 0.2466; neighbours 4 O at 1.52 Å
P ×1 at 0.2499 0.9615 0.5398; neighbours 4 O at 1.52–1.55 Å
P ×1 at 0.5406 0.2516 0.9623; neighbours 4 O at 1.52–1.55 Å
O ×1 at 0.4931 0.3226 0.1221; neighbours 1 P at 1.52 Å, 1 Mn at 1.84 Å
O ×1 at 0.1167 0.4902 0.3280; neighbours 1 P at 1.53 Å, 1 Mn at 1.82 Å
O ×1 at 0.2475 0.9154 0.0722; neighbours 1 P at 1.56 Å, 1 Mn at 1.90 Å, 1 Ni at 2.10 Å
O ×1 at 0.3272 0.1174 0.4965; neighbours 1 P at 1.52 Å, 1 Mn at 1.82 Å
O ×1 at 0.6137 0.8116 0.0174; neighbours 1 P at 1.51 Å, 1 Co at 1.88 Å
O ×1 at 0.4330 0.5852 0.2525; neighbours 1 P at 1.56 Å, 1 Mn at 1.91 Å, 1 Ni at 2.08 Å
O ×1 at 0.9125 0.0680 0.2519; neighbours 1 P at 1.56 Å, 1 Mn at 1.91 Å, 1 Ni at 2.15 Å
O ×1 at 0.5856 0.2464 0.4358; neighbours 1 P at 1.56 Å, 1 Mn at 1.91 Å, 1 Ni at 2.11 Å
O ×1 at 0.0138 0.3818 0.1661; neighbours 1 P at 1.52 Å, 1 Mn at 1.81 Å
O ×1 at 0.2476 0.4329 0.5859; neighbours 1 P at 1.56 Å, 1 Mn at 1.93 Å, 1 Ni at 2.10 Å
O ×1 at 0.9545 0.7381 0.0863; neighbours 1 P at 1.53 Å, 1 Co at 2.02 Å, 1 Ni at 2.07 Å
O ×1 at 0.1789 0.0068 0.3791; neighbours 1 P at 1.52 Å, 1 Mn at 1.84 Å
O ×1 at 0.8126 0.0131 0.6142; neighbours 1 P at 1.50 Å, 1 Co at 1.90 Å
O ×1 at 0.0635 0.2521 0.9140; neighbours 1 P at 1.56 Å, 1 Mn at 1.92 Å, 1 Ni at 2.10 Å
O ×1 at 0.7612 0.5429 0.4019; neighbours 1 P at 1.52 Å, 1 Ni at 2.03 Å, 1 Mn at 2.14 Å
O ×1 at 0.0148 0.6158 0.8061; neighbours 1 P at 1.50 Å, 1 Co at 1.91 Å
O ×1 at 0.4135 0.7608 0.5499; neighbours 1 P at 1.55 Å, 1 Mn at 1.95 Å, 1 Ni at 2.13 Å
O ×1 at 0.0899 0.9498 0.7379; neighbours 1 P at 1.53 Å, 1 Co at 2.03 Å, 1 Ni at 2.11 Å
O ×1 at 0.5501 0.4166 0.7618; neighbours 1 P at 1.55 Å, 1 Mn at 1.96 Å, 1 Ni at 2.12 Å
O ×1 at 0.3830 0.1781 0.9999; neighbours 1 P at 1.52 Å, 1 Mn at 1.83 Å
O ×1 at 0.6935 0.8809 0.4880; neighbours 1 P at 1.50 Å, 1 Mn at 1.87 Å
O ×1 at 0.7407 0.0915 0.9504; neighbours 1 P at 1.53 Å, 1 Ni at 2.05 Å, 1 Co at 2.07 Å
O ×1 at 0.8806 0.4893 0.6892; neighbours 1 P at 1.50 Å, 1 Mn at 1.89 Å
O ×1 at 0.4780 0.6934 0.8932; neighbours 1 P at 1.48 Å, 1 Mn at 1.99 Å
Volume 408.7 Å³ per formula unit, formation energy -75.83 eV per formula unit

CoMn2O4
Space group P1 (No. 1), 28 atoms in the conventional cell
Cell: a = 6.042 Å, b = 6.075 Å, c = 8.104 Å, α = 89.84 °, β = 89.68 °, γ = 83.95 °
Mn ×1 at 0.0003 0.0079 0.0044; neighbours 4 O at 2.00–2.06 Å
Mn ×1 at 0.4956 0.2490 0.8766; neighbours 6 O at 1.91–2.24 Å
Mn ×1 at 0.0085 0.2575 0.3764; neighbours 6 O at 1.92–2.27 Å
Mn ×1 at 0.4938 0.7431 0.8740; neighbours 6 O at 1.91–2.23 Å
Mn ×1 at 0.7482 0.0004 0.6231; neighbours 6 O at 1.92–2.22 Å
Mn ×1 at 0.0027 0.7505 0.3739; neighbours 6 O at 1.90–2.23 Å
Mn ×1 at 0.7493 0.5014 0.1264; neighbours 6 O at 1.91–2.22 Å
Mn ×1 at 0.2513 0.9992 0.6232; neighbours 6 O at 1.92–2.21 Å
Co ×1 at 0.0008 0.5014 0.7513; neighbours 4 O at 1.95–1.98 Å
Co ×1 at 0.4997 0.4984 0.4986; neighbours 4 O at 1.95–1.96 Å
Co ×1 at 0.2509 0.4999 0.1266; neighbours 6 O at 1.92–1.99 Å
Co ×1 at 0.4986 0.9939 0.2462; neighbours 4 O at 1.96–2.03 Å
O ×1 at 0.0077 0.2330 0.6134; neighbours 3 Mn at 1.93–2.22 Å, 1 Co at 1.98 Å
O ×1 at 0.2706 0.9899 0.8591; neighbours 4 Mn at 1.91–2.19 Å
O ×1 at 0.7322 0.5081 0.8902; neighbours 3 Mn at 1.92–2.24 Å, 1 Co at 1.97 Å
O ×1 at 0.7680 0.9937 0.3829; neighbours 3 Mn at 1.94–2.27 Å, 1 Co at 1.97 Å
O ×1 at 0.2657 0.4900 0.8896; neighbours 2 Mn at 1.91–2.17 Å, 2 Co at 1.92–1.95 Å
O ×1 at 0.5070 0.2328 0.6371; neighbours 3 Mn at 1.92–2.21 Å, 1 Co at 1.96 Å
O ×1 at 0.7263 0.0049 0.8624; neighbours 4 Mn at 1.93–2.23 Å
O ×1 at 0.7683 0.4913 0.3618; neighbours 3 Mn at 1.91–2.23 Å, 1 Co at 1.96 Å
O ×1 at 0.4932 0.7653 0.6357; neighbours 3 Mn at 1.93–2.21 Å, 1 Co at 1.96 Å
O ×1 at 0.0067 0.7294 0.1396; neighbours 3 Mn at 1.90–2.19 Å, 1 Co at 1.92 Å
O ×1 at 0.9913 0.7685 0.6122; neighbours 3 Mn at 1.93–2.21 Å, 1 Co at 1.97 Å
O ×1 at 0.4944 0.2648 0.1131; neighbours 2 Mn at 1.92–2.22 Å, 2 Co at 1.94–1.96 Å
O ×1 at 0.2344 0.5104 0.3626; neighbours 2 Mn at 1.91–2.16 Å, 2 Co at 1.92–1.95 Å
O ×1 at 0.0218 0.2937 0.1375; neighbours 3 Mn at 1.95–2.06 Å, 1 Co at 1.96 Å
O ×1 at 0.2330 0.0094 0.3866; neighbours 3 Mn at 1.92–2.21 Å, 1 Co at 1.96 Å
O ×1 at 0.4798 0.7124 0.1155; neighbours 2 Mn at 1.97 Å, 2 Co at 1.99–2.03 Å
Volume 73.9 Å³ per formula unit, formation energy -12.89 eV per formula unit

Co2MnO4
Space group P1 (No. 1), 28 atoms in the conventional cell
Cell: a = 5.727 Å, b = 5.787 Å, c = 10.002 Å, α = 75.04 °, β = 73.47 °, γ = 61.18 °
Mn ×1 at 0.7534 0.7366 0.2525; neighbours 6 O at 1.90–2.14 Å
Mn ×1 at 0.3131 0.8223 0.5618; neighbours 4 O at 1.96–2.02 Å
Mn ×1 at 0.2483 0.2649 0.7474; neighbours 6 O at 1.89–2.12 Å
Mn ×1 at 0.4997 0.0006 0.9998; neighbours 6 O at 1.89–2.13 Å
Co ×1 at 0.8171 0.3080 0.0606; neighbours 4 O at 1.92–1.97 Å
Co ×1 at 0.6890 0.1797 0.4376; neighbours 4 O at 1.91–1.99 Å
Co ×1 at 0.7493 0.7567 0.7488; neighbours 6 O at 1.89–1.94 Å
Co ×1 at 0.2516 0.7398 0.2520; neighbours 6 O at 1.92–1.95 Å
Co ×1 at 0.2510 0.2434 0.2512; neighbours 6 O at 1.90–1.94 Å
Co ×1 at 0.7495 0.2604 0.7483; neighbours 6 O at 1.91–1.95 Å
Co ×1 at 0.0004 0.4997 0.5006; neighbours 6 O at 1.89–1.93 Å
Co ×1 at 0.1825 0.6931 0.9400; neighbours 4 O at 1.93–1.98 Å
O ×1 at 0.9112 0.3643 0.3777; neighbours 3 Co at 1.90 Å, 1 Mn at 2.10 Å
O ×1 at 0.8976 0.8297 0.3719; neighbours 1 Mn at 1.93 Å, 3 Co at 1.93–1.97 Å
O ×1 at 0.6097 0.6357 0.1400; neighbours 2 Mn at 1.90–2.12 Å, 2 Co at 1.92 Å
O ×1 at 0.5975 0.1189 0.1259; neighbours 2 Mn at 1.89–2.14 Å, 2 Co at 1.92 Å
O ×1 at 0.1539 0.0894 0.1370; neighbours 3 Co at 1.94–1.97 Å, 1 Mn at 1.98 Å
O ×1 at 0.3788 0.8878 0.3512; neighbours 2 Co at 1.92 Å, 2 Mn at 1.94–2.00 Å
O ×1 at 0.6647 0.5999 0.6334; neighbours 3 Co at 1.91 Å, 1 Mn at 2.02 Å
O ×1 at 0.8721 0.4017 0.8545; neighbours 3 Co at 1.93–1.96 Å, 1 Mn at 1.97 Å
O ×1 at 0.1256 0.5997 0.1471; neighbours 3 Co at 1.93–1.97 Å, 1 Mn at 1.95 Å
O ×1 at 0.3413 0.3959 0.3683; neighbours 4 Co at 1.93–1.99 Å
O ×1 at 0.8457 0.9111 0.8630; neighbours 3 Co at 1.94–1.98 Å, 1 Mn at 1.98 Å
O ×1 at 0.6259 0.1124 0.6443; neighbours 3 Co at 1.93–1.96 Å, 1 Mn at 1.97 Å
O ×1 at 0.4004 0.8850 0.8726; neighbours 2 Mn at 1.90–2.12 Å, 2 Co at 1.93 Å
O ×1 at 0.3905 0.3661 0.8591; neighbours 2 Mn at 1.89–2.13 Å, 2 Co at 1.92 Å
O ×1 at 0.1005 0.1753 0.6305; neighbours 2 Mn at 1.91–1.99 Å, 2 Co at 1.92 Å
O ×1 at 0.0876 0.6317 0.6245; neighbours 2 Co at 1.89 Å, 2 Mn at 1.96–2.07 Å
Volume 68.9 Å³ per formula unit, formation energy -11.05 eV per formula unit